## KLiXF5, X = Gd, Dy, Tm, Yb and Lu, space group P2_1/c (No. 14) (computed, from a machine-learned potential, ±0.7 kcal/mol per atom)

| compound | a (Å) | b (Å) | c (Å) | β (°) | volume per formula unit (Å³) | X–F distance (Å) | energy of formation (kcal/mol) |
| --- | --- | --- | --- | --- | --- | --- | --- |
| KLiGdF5 | 6.513 | 11.706 | 6.317 | 113.5 | 110.5 | 2.24 | -695 |
| KLiDyF5 | 6.459 | 11.663 | 6.280 | 113.6 | 108.4 | 2.21 | -698 |
| KLiTmF5 | 6.376 | 11.624 | 6.214 | 113.6 | 105.5 | 2.18 | -700 |
| KLiYbF5 | 6.353 | 11.619 | 6.196 | 113.7 | 104.7 | 2.17 | -685 |
| KLiLuF5 | 6.331 | 11.604 | 6.173 | 113.7 | 103.8 | 2.16 | -700 |

---

## TMg3O4, T = Na, K and Rb, space group Pm-3m (No. 221)

| compound | a (Å) | T–O distance (Å) | formation energy from the elements (kcal/mol) |
| --- | --- | --- | --- |
| NaMg3O4 | 4.282 | 2.14 | -438 |
| KMg3O4 | 4.471 | 2.24 | -375 |
| RbMg3O4 | 4.589 | 2.29 | -338 |